Relaxed crystal structures (computed, from a machine-learned potential, ±6 kJ/mol per atom)

LuP5
Space group P2_1/m (No. 11), 12 atoms in the conventional cell
Cell: a = 4.859 Å, b = 9.259 Å, c = 5.261 Å, β = 102.38 °
Lu ×2 at 0.5030 0.7500 0.8471; neighbours 8 P at 2.86–2.97 Å
P ×2 at 0.7702 0.7500 0.3893; neighbours 2 P at 2.20 Å, 2 Lu at 2.87–2.97 Å
P ×4 at 0.1179 0.5931 0.4582; neighbours 3 P at 2.16–2.20 Å, 1 Lu at 2.86 Å
P ×4 at 0.2187 0.5284 0.0943; neighbours 2 P at 2.16–2.21 Å, 2 Lu at 2.90–2.93 Å
Volume 115.6 Å³ per formula unit, formation energy -350 kJ/mol

---

LuPdP
Space group Pnma (No. 62), 12 atoms in the conventional cell
Cell: a = 6.732 Å, b = 3.902 Å, c = 7.635 Å
Lu ×4 at 0.5344 0.7500 0.8133; neighbours 5 P at 2.76–2.84 Å, 6 Pd at 2.96–3.23 Å, 6 Lu at 3.49–3.90 Å
P ×4 at 0.7460 0.7500 0.1241; neighbours 4 Pd at 2.49–2.74 Å, 5 Lu at 2.76–2.84 Å
Pd ×4 at 0.6462 0.7500 0.4385; neighbours 4 P at 2.49–2.74 Å, 2 Pd at 2.93 Å, 6 Lu at 2.96–3.23 Å
Volume 50.1 Å³ per formula unit, formation energy -396 kJ/mol

---

LuPaRe2
Space group Fm-3m (No. 225), 16 atoms in the conventional cell
Cell: a = 6.770 Å
Lu ×4 at 0.0000 0.0000 0.5000; neighbours 8 Re at 2.93 Å, 6 Pa at 3.38 Å
Pa ×4 at 0.0000 0.0000 0.0000; neighbours 8 Re at 2.93 Å, 6 Lu at 3.38 Å, 12 Pa at 4.79 Å
Re ×8 at 0.7500 0.7500 0.2500; neighbours 4 Pa at 2.93 Å, 4 Lu at 2.93 Å, 6 Re at 3.38 Å
Volume 77.6 Å³ per formula unit, formation energy 20 kJ/mol
Same arrangement of atoms: YbRh2In, YPd2In, YbAcRh2

---

LuPaTc2
Space group Fm-3m (No. 225), 16 atoms in the conventional cell
Cell: a = 6.740 Å
Lu ×4 at 0.5000 0.5000 0.5000; neighbours 8 Tc at 2.92 Å, 6 Pa at 3.37 Å
Pa ×4 at 0.0000 0.0000 0.0000; neighbours 8 Tc at 2.92 Å, 6 Lu at 3.37 Å, 12 Pa at 4.77 Å
Tc ×8 at 0.2500 0.7500 0.7500; neighbours 4 Pa at 2.92 Å, 4 Lu at 2.92 Å, 6 Tc at 3.37 Å
Volume 76.5 Å³ per formula unit, formation energy -93 kJ/mol
Same arrangement of atoms: ZrCo2Ga, DyTaOs2, ThRh2In, CaPmRh2

---

LuPb3
Space group Pm-3m (No. 221), 4 atoms in the conventional cell
Cell: a = 4.752 Å
Lu ×1 at 0.0000 0.0000 0.0000; neighbours 12 Pb at 3.36 Å
Pb ×3 at 0.0000 0.5000 0.5000; neighbours 8 Pb at 3.36 Å, 4 Lu at 3.36 Å
Volume 107.3 Å³ per formula unit, formation energy -107 kJ/mol
Same arrangement of atoms: Rb3Sr, BaEu3, Co3Al, Y3Bi

---

Lu5Pb3
Space group P6_3/mcm (No. 193), 16 atoms in the conventional cell
Cell: a = 8.727 Å, c = 6.363 Å
Lu ×6 at 0.7641 0.7641 0.7500; neighbours 5 Pb at 3.00–3.47 Å, 10 Lu at 3.57–3.79 Å
Lu ×4 at 0.6667 0.3333 0.0000; neighbours 6 Pb at 3.12 Å, 8 Lu at 3.18–3.77 Å
Pb ×6 at 0.3946 0.3946 0.7500; neighbours 9 Lu at 3.00–3.47 Å
Volume 209.9 Å³ per formula unit, formation energy -520 kJ/mol
Same arrangement of atoms: Tb5Sb3, Zr5Ga3, Er5Ge3, Nd5Sn3